Crystal structures (calculated, machine-learned potential, ±0.03 eV per atom)

### Na2CoO3
Space group P-1 (No. 2), 24 atoms in the conventional cell
Cell: a = 5.851 Å, b = 7.342 Å, c = 9.733 Å, α = 76.06 °, β = 84.42 °, γ = 69.88 °
Na ×2 at 0.7568 0.8712 0.6081; neighbours 5 O at 2.25–2.51 Å
Na ×2 at 0.9614 0.6126 0.3456; neighbours 5 O at 2.34–2.55 Å
Na ×2 at 0.6289 0.6303 0.9049; neighbours 5 O at 2.24–2.60 Å
Na ×2 at 0.4313 0.7817 0.1998; neighbours 5 O at 2.27–2.69 Å
Co ×2 at 0.0219 0.2184 0.0218; neighbours 3 O at 1.68 Å
Co ×2 at 0.5955 0.3177 0.4422; neighbours 3 O at 1.69 Å
O ×2 at 0.7986 0.8861 0.8350; neighbours 1 Co at 1.69 Å, 3 Na at 2.28–2.35 Å
O ×2 at 0.8282 0.6810 0.1141; neighbours 1 Co at 1.68 Å, 3 Na at 2.32–2.60 Å
O ×2 at 0.8806 0.3116 0.4685; neighbours 1 Co at 1.70 Å, 3 Na at 2.25–2.42 Å
O ×2 at 0.7283 0.2812 0.9804; neighbours 1 Co at 1.68 Å, 3 Na at 2.24–2.37 Å
O ×2 at 0.6124 0.5770 0.6870; neighbours 1 Co at 1.69 Å, 4 Na at 2.26–2.69 Å
O ×2 at 0.4623 0.1919 0.5747; neighbours 1 Co at 1.69 Å, 4 Na at 2.36–2.55 Å
Volume 95.2 Å³ per formula unit, formation energy -7.64 eV per formula unit

### NaCo3O6
Space group R3 (No. 146), 30 atoms in the conventional cell
Cell: a = 4.917 Å, c = 13.642 Å
Na ×3 at 0.6667 0.3333 0.1441; neighbours 9 O at 2.14–2.99 Å
Co ×3 at 0.0000 0.0000 0.0201; neighbours 6 O at 1.83–1.92 Å
Co ×3 at 0.3333 0.6667 0.2093; neighbours 6 O at 1.89–2.15 Å
Co ×3 at 0.3333 0.6667 0.0069; neighbours 6 O at 1.83–1.90 Å
O ×9 at 0.3453 0.0141 0.2729; neighbours 3 Co at 1.89–1.92 Å, 1 Na at 2.36 Å
O ×9 at 0.0848 0.7350 0.0914; neighbours 3 Co at 1.83–2.15 Å, 2 Na at 2.14–2.99 Å
Volume 95.2 Å³ per formula unit, formation energy -11.12 eV per formula unit

### Na10Co4O9
Space group P-1 (No. 2), 46 atoms in the conventional cell
Cell: a = 8.303 Å, b = 8.418 Å, c = 11.269 Å, α = 86.78 °, β = 70.40 °, γ = 61.31 °
Na ×2 at 0.8596 0.3255 0.8826; neighbours 4 O at 2.30–2.39 Å
Na ×2 at 0.6250 0.1632 0.6368; neighbours 4 O at 2.28–2.41 Å
Na ×2 at 0.4784 0.4247 0.8775; neighbours 4 O at 2.30–2.42 Å
Na ×2 at 0.6532 0.4207 0.3730; neighbours 4 O at 2.28–2.39 Å
Na ×2 at 0.1722 0.3434 0.6294; neighbours 4 O at 2.30–2.40 Å
Na ×2 at 0.1084 0.2215 0.3765; neighbours 4 O at 2.33–2.51 Å
Na ×2 at 0.0074 0.6312 0.8551; neighbours 4 O at 2.30–2.35 Å
Na ×2 at 0.7389 0.0274 0.8834; neighbours 5 O at 2.39–2.62 Å
Na ×2 at 0.8456 0.1143 0.1132; neighbours 4 O at 2.30–2.35 Å
Na ×2 at 0.5018 0.1151 0.3924; neighbours 4 O at 2.32–2.42 Å
Co ×2 at 0.5765 0.7535 0.8519; neighbours 3 O at 1.80–1.95 Å
Co ×2 at 0.9366 0.9677 0.3571; neighbours 3 O at 1.81–1.97 Å
Co ×2 at 0.2920 0.1870 0.8579; neighbours 3 O at 1.80–1.98 Å
Co ×2 at 0.2407 0.5385 0.3504; neighbours 3 O at 1.78–1.94 Å
O ×2 at 0.5550 0.9685 0.7859; neighbours 2 Co at 1.87–1.98 Å, 4 Na at 2.39–2.51 Å
O ×2 at 0.8407 0.5635 0.7530; neighbours 2 Co at 1.94 Å, 4 Na at 2.34–2.40 Å
O ×2 at 0.3543 0.4258 0.4621; neighbours 1 Co at 1.78 Å, 4 Na at 2.29–2.34 Å
O ×2 at 0.2512 0.0676 0.5264; neighbours 1 Co at 1.81 Å, 5 Na at 2.32–2.36 Å
O ×2 at 0.0937 0.1652 0.9724; neighbours 1 Co at 1.80 Å, 5 Na at 2.30–2.50 Å
O ×2 at 0.2019 0.7577 0.2830; neighbours 2 Co at 1.88–1.97 Å, 4 Na at 2.28–2.62 Å
O ×2 at 0.9386 0.1590 0.2756; neighbours 1 Co at 1.81 Å, 5 Na at 2.28–2.43 Å
O ×2 at 0.3092 0.3732 0.7738; neighbours 1 Co at 1.83 Å, 5 Na at 2.30–2.39 Å
O ×2 at 0.3978 0.7080 0.9668; neighbours 1 Co at 1.80 Å, 5 Na at 2.30–2.41 Å
Volume 322.8 Å³ per formula unit, formation energy -33.26 eV per formula unit

Polymorphs of Na8MgCo2O8 (±12 kJ/mol)

a) P1, 256.4 Å³ per formula unit, relative energy 10.6 kJ/mol; a = 5.690 Å, b = 5.707 Å, c = 8.779 Å, α = 88.4 °, β = 72.6 °, γ = 70.9 °
   Na: 4 to 5 O at 2.20–2.95 Å
   Mg: 4 O at 1.96–2.01 Å
   Co: 4 O at 1.79–1.99 Å
   O: 1 Co at 1.79–1.99 Å, 4 to 6 Na at 2.20–2.95 Å, 0 to 1 Mg at 1.96–2.01 Å
b) P1, 253.8 Å³ per formula unit, relative energy 40.2 kJ/mol; a = 5.709 Å, b = 5.822 Å, c = 8.685 Å, α = 71.2 °, β = 81.2 °, γ = 68.3 °
   Na: 4 to 5 O at 2.21–2.92 Å
   Mg: 4 O at 1.98–2.06 Å
   Co: 4 O at 1.77–1.97 Å
   O: 1 Co at 1.77–1.97 Å, 4 to 6 Na at 2.21–2.92 Å, 0 to 1 Mg at 1.98–2.06 Å
c) P1, 255.5 Å³ per formula unit, relative energy 19.2 kJ/mol; a = 5.656 Å, b = 5.677 Å, c = 8.728 Å, α = 83.3 °, β = 75.5 °, γ = 70.4 °
   Na: 4 to 5 O at 2.21–2.91 Å
   Mg: 4 O at 1.93–2.00 Å
   Co: 4 O at 1.81–1.94 Å
   O: 0 to 1 Mg at 1.93–2.00 Å, 1 Co at 1.81–1.94 Å, 3 to 6 Na at 2.21–2.91 Å
d) P1, 254.1 Å³ per formula unit, relative energy 0.0 kJ/mol; a = 5.504 Å, b = 5.873 Å, c = 8.750 Å, α = 72.6 °, β = 87.6 °, γ = 70.7 °
   Na: 4 to 5 O at 2.15–2.91 Å
   Mg: 4 O at 1.96–2.00 Å
   Co: 4 O at 1.79–1.98 Å
   O: 1 Co at 1.79–1.98 Å, 3 to 6 Na at 2.15–2.91 Å, 0 to 1 Mg at 1.96–2.00 Å

Polymorphs of Na2CoO3 (±0.9 kcal/mol)

a) Cmc2_1, 84.5 Å³ per formula unit, energy above the lowest 8.1 kcal/mol; a = 10.643 Å, b = 6.221 Å, c = 5.103 Å
   Na: 5 O at 2.29–2.77 Å
   Co: 4 O at 1.75–1.84 Å
   O: 1 to 2 Co at 1.75–1.84 Å, 2 to 4 Na at 2.29–2.77 Å

b) C2/c, 71.6 Å³ per formula unit, energy above the lowest 11.0 kcal/mol; a = 6.597 Å, b = 8.692 Å, c = 10.055 Å, β = 96.2 °
   Na: 6 O at 2.22–2.68 Å
   Co: 4 O at 1.71–1.89 Å
   O: 1 to 2 Co at 1.71–1.89 Å, 4 Na at 2.22–2.68 Å

c) Cmce, 79.2 Å³ per formula unit, energy above the lowest 10.8 kcal/mol; a = 5.528 Å, b = 10.363 Å, c = 11.058 Å
   Na: 7 O at 2.29–2.96 Å
   Co: 4 O at 1.75–1.82 Å
   O: 1 to 2 Co at 1.75–1.82 Å, 4 to 5 Na at 2.29–2.96 Å

d) C2/m, 82.4 Å³ per formula unit, energy above the lowest 21.3 kcal/mol; a = 9.850 Å, b = 5.850 Å, c = 6.104 Å, β = 110.5 °
   Na: 5 to 6 O at 2.28–2.67 Å
   Co: 3 O at 1.68 Å
   O: 1 Co at 1.68 Å, 3 to 4 Na at 2.28–2.67 Å

e) P-1, 95.2 Å³ per formula unit, energy above the lowest 22.7 kcal/mol; a = 5.851 Å, b = 7.342 Å, c = 9.733 Å, α = 76.1 °, β = 84.4 °, γ = 69.9 °
   Na: 5 O at 2.24–2.69 Å
   Co: 3 O at 1.68–1.70 Å
   O: 1 Co at 1.68–1.70 Å, 3 to 4 Na at 2.24–2.69 Å

f) P-1, 60.2 Å³ per formula unit, energy above the lowest 0.1 kcal/mol; a = 5.131 Å, b = 5.134 Å, c = 10.695 Å, α = 80.2 °, β = 85.4 °, γ = 60.2 °
   Na: 6 O at 2.18–2.47 Å
   Co: 6 O at 1.87–1.95 Å
   O: 2 Co at 1.87–1.95 Å, 4 Na at 2.18–2.47 Å

g) C2/m, 60.2 Å³ per formula unit, energy above the lowest 0.0 kcal/mol; a = 5.145 Å, b = 8.886 Å, c = 5.566 Å, β = 108.9 °
   Na: 6 O at 2.20–2.46 Å
   Co: 6 O at 1.87–1.94 Å
   O: 2 Co at 1.87–1.94 Å, 4 Na at 2.20–2.46 Å

h) P2_1/c, 76.1 Å³ per formula unit, energy above the lowest 10.5 kcal/mol; a = 4.875 Å, b = 9.810 Å, c = 6.369 Å, β = 91.4 °
   Na: 6 O at 2.31–2.61 Å
   Co: 4 O at 1.69–1.90 Å
   O: 1 to 2 Co at 1.69–1.90 Å, 3 to 5 Na at 2.31–2.61 Å

Polymorphs of Na2Co3O6 (±7 meV/atom)

a) Amm2, 142.3 Å³ per formula unit, energy above the lowest 344 meV/atom
   Na: 6 O at 2.29–2.50 Å
   Co: 4 O at 1.79–1.83 Å
   O: 2 Co at 1.79–1.83 Å, 1 to 3 Na at 2.29–2.50 Å
b) P1, 143.3 Å³ per formula unit, energy above the lowest 327 meV/atom
   Na: 5 to 7 O at 2.24–2.95 Å
   Co: 4 to 5 O at 1.75–2.00 Å
   O: 0 to 4 Co at 1.75–2.00 Å, 0 to 3 Na at 2.24–2.95 Å, 0 to 1 O at 1.32 Å
c) R-3c, 111.3 Å³ per formula unit, energy above the lowest 0 meV/atom
   Na: 6 O at 2.25–2.53 Å
   Co: 6 O at 1.87–1.92 Å
   O: 3 Co at 1.87–1.92 Å, 1 to 3 Na at 2.25–2.53 Å

Polymorphs of NaCoO2 (±3 kJ/mol)

A) P-3m1, 37.6 Å³ per formula unit, relative energy 20.3 kJ/mol; a = 2.851 Å, c = 5.337 Å
   Na (0.000, 0.000, 0.500): 6 O at 2.34 Å
   Co (0.000, 0.000, 0.000): 6 O at 1.93 Å
   O (0.333, 0.667, 0.189): 3 Co at 1.93 Å, 3 Na at 2.34 Å
B) R-3m, 37.0 Å³ per formula unit, relative energy 0.0 kJ/mol; a = 2.875 Å, c = 15.483 Å
   Na (0.667, 0.333, 0.333): 6 O at 2.30 Å
   Co (0.333, 0.667, 0.167): 6 O at 1.93 Å
   O (0.000, 0.000, 0.230): 3 Co at 1.93 Å, 3 Na at 2.30 Å
C) P2_1/m, 40.2 Å³ per formula unit, relative energy 49.9 kJ/mol; a = 7.707 Å, b = 2.824 Å, c = 7.723 Å, β = 106.9 °
   Na (0.923, 0.750, 0.812): 6 O at 2.22–2.38 Å
   Na (0.442, 0.750, 0.319): 6 O at 2.31–2.41 Å
   Co (0.720, 0.750, 0.101): 5 O at 1.88–2.20 Å
   Co (0.828, 0.250, 0.448): 6 O at 1.90–1.97 Å
   O (0.363, 0.750, 0.780): 3 Co at 1.89–1.94 Å, 2 Na at 2.34 Å
   O (0.945, 0.750, 0.352): 4 Co at 1.93–2.20 Å, 2 Na at 2.32 Å
   O (0.215, 0.750, 0.028): 2 Co at 1.88 Å, 4 Na at 2.33–2.41 Å
   O (0.718, 0.750, 0.542): 2 Co at 1.90 Å, 4 Na at 2.22–2.34 Å

Polymorphs of Na2Co2O3 (±7 meV/atom)

A) C2/c, 85.8 Å³ per formula unit, energy above the lowest 0 meV/atom
   Na: 4 O at 2.29–2.39 Å
   Na: 6 O at 2.41–2.54 Å
   Na: 6 O at 2.38–2.47 Å
   Co: 4 O at 1.96–2.01 Å
   Co: 4 O at 1.96–2.05 Å
   O: 3 Co at 1.98–2.00 Å, 3 Na at 2.38–2.47 Å
   O: 3 Co at 1.98–2.05 Å, 3 Na at 2.29–2.45 Å
   O: 2 Co at 1.96 Å, 4 Na at 2.33–2.54 Å

B) P2_1/c, 88.7 Å³ per formula unit, energy above the lowest 3 meV/atom
   Na: 4 O at 2.31–2.54 Å
   Co: 4 O at 1.94–2.04 Å
   O: 2 Co at 1.94 Å, 4 Na at 2.32 Å
   O: 3 Co at 1.94–2.04 Å, 2 Na at 2.31–2.54 Å